Relaxed crystal structure (calculated, ±3 kJ/mol per atom)

CsAs3O8
Space group C2/c (No. 15), 48 atoms in the conventional cell
Cell: a = 8.488 Å, b = 11.639 Å, c = 7.565 Å, β = 112.81 °
Cs ×4 at 0.5000 0.9244 0.7500; neighbours 12 O at 3.09–3.86 Å
As ×8 at 0.6225 0.3271 0.9288; neighbours 6 O at 1.78–1.90 Å, 2 As at 2.70 Å
As ×4 at 0.5000 0.5693 0.7500; neighbours 4 O at 1.68 Å
O ×8 at 0.3505 0.1734 0.5311; neighbours 2 As at 1.78–1.81 Å, 2 Cs at 3.09–3.33 Å
O ×8 at 0.8597 0.9898 0.5716; neighbours 2 As at 1.69–1.90 Å, 2 Cs at 3.24–3.86 Å
O ×8 at 0.6137 0.6587 0.6708; neighbours 2 As at 1.68–1.87 Å, 1 Cs at 3.36 Å
O ×8 at 0.3956 0.3258 0.8195; neighbours 2 As at 1.78–1.82 Å, 1 Cs at 3.39 Å
Volume 172.2 Å³ per formula unit, formation energy -1840 kJ/mol